## Relaxed crystal structures (calculated, from a machine-learned potential, ±1.2 kcal/mol per atom)

### HfOsGe
Space group P-62m (No. 189), 9 atoms in the conventional cell
Cell: a = 6.677 Å, c = 3.762 Å
Hf ×3 at 0.4158 0.0000 0.0000
Ge ×2 at 0.3333 0.6667 0.5000
Ge ×1 at 0.0000 0.0000 0.0000
Os ×3 at 0.7538 0.0000 0.5000
Volume 48.4 Å³ per formula unit, formation energy -47 kcal/mol

---

### HfPdGe
Space group P2_1/m (No. 11), 18 atoms in the conventional cell
Cell: a = 6.631 Å, b = 3.924 Å, c = 11.386 Å, β = 90.10 °
Hf ×2 at 0.1603 0.7500 0.4210
Hf ×2 at 0.0316 0.7500 0.1218
Hf ×2 at 0.5283 0.7500 0.2078
Ge ×2 at 0.2516 0.7500 0.9158
Ge ×2 at 0.7631 0.7500 0.7498
Ge ×2 at 0.7486 0.7500 0.4159
Pd ×2 at 0.4971 0.2500 0.4092
Pd ×2 at 0.3576 0.2500 0.0411
Pd ×2 at 0.8701 0.2500 0.2947
Volume 49.4 Å³ per formula unit, formation energy -65 kcal/mol

---

### HfPtGe
Space group F-43m (No. 216), 12 atoms in the conventional cell
Cell: a = 6.228 Å
Hf ×4 at 0.2500 0.7500 0.7500
Ge ×4 at 0.0000 0.0000 0.0000
Pt ×4 at 0.0000 0.5000 0.0000
Volume 60.4 Å³ per formula unit, formation energy -20 kcal/mol

---

### HfRhGe2
Space group Pbam (No. 55), 48 atoms in the conventional cell
Cell: a = 9.226 Å, b = 10.366 Å, c = 7.991 Å
Hf ×8 at 0.3295 0.9523 0.7424
Hf ×4 at 0.3367 0.6807 0.5000
Ge ×8 at 0.3425 0.6823 0.8475
Ge ×4 at 0.0417 0.6135 0.0000
Ge ×4 at 0.0401 0.6154 0.5000
Ge ×4 at 0.1363 0.9052 0.0000
Ge ×4 at 0.1321 0.8988 0.5000
Rh ×8 at 0.0959 0.7457 0.7526
Rh ×4 at 0.0000 0.0000 0.7486
Volume 63.7 Å³ per formula unit, formation energy -67 kcal/mol

---

### HfRhGe
Space group P-62m (No. 189), 9 atoms in the conventional cell
Cell: a = 6.550 Å, c = 3.890 Å
Hf ×3 at 0.0000 0.4243 0.5000
Ge ×2 at 0.3333 0.6667 0.0000
Ge ×1 at 0.0000 0.0000 0.5000
Rh ×3 at 0.0000 0.7528 0.0000
Volume 48.2 Å³ per formula unit, formation energy -67 kcal/mol

---

### HfRuGe
Space group P-62m (No. 189), 9 atoms in the conventional cell
Cell: a = 6.700 Å, c = 3.707 Å
Hf ×3 at 0.0000 0.4146 0.0000
Ge ×2 at 0.3333 0.6667 0.5000
Ge ×1 at 0.0000 0.0000 0.0000
Ru ×3 at 0.0000 0.7540 0.5000
Volume 48.0 Å³ per formula unit, formation energy -58 kcal/mol

---

### HfRuGe2
Space group Pbam (No. 55), 48 atoms in the conventional cell
Cell: a = 9.208 Å, b = 10.320 Å, c = 8.033 Å
Hf ×8 at 0.8251 0.9499 0.7413
Hf ×4 at 0.8362 0.6787 0.5000
Ge ×8 at 0.8415 0.6806 0.8478
Ge ×4 at 0.5409 0.6139 0.0000
Ge ×4 at 0.5380 0.6150 0.5000
Ge ×4 at 0.6323 0.9016 0.0000
Ge ×4 at 0.6319 0.8972 0.5000
Ru ×8 at 0.5922 0.7394 0.7512
Ru ×4 at 0.5000 0.0000 0.7462
Volume 63.6 Å³ per formula unit, formation energy -59 kcal/mol

---

### HfRu2Ge
Space group Fm-3m (No. 225), 16 atoms in the conventional cell
Cell: a = 6.189 Å
Hf ×4 at 0.5000 0.0000 0.0000
Ge ×4 at 0.0000 0.0000 0.0000
Ru ×8 at 0.7500 0.7500 0.2500
Volume 59.3 Å³ per formula unit, formation energy -66 kcal/mol